Crystal structures (computed, ±0.05 eV/atom)

### CaYb3In2Ge4
Space group Amm2 (No. 38), 20 atoms in the conventional cell
Cell: a = 4.339 Å, b = 10.234 Å, c = 10.279 Å
Ca ×2 at 0.5000 0.5000 0.3242; neighbours 6 Ge at 3.03–3.11 Å, 4 In at 3.44 Å, 5 Yb at 3.60–3.79 Å, 2 Ca at 4.34 Å
Yb ×2 at 0.5000 0.5000 0.6743; neighbours 6 Ge at 3.00–3.06 Å, 4 In at 3.44 Å, 1 Ca at 3.60 Å, 6 Yb at 3.78–4.34 Å
Yb ×4 at 0.5000 0.6748 0.0000; neighbours 6 Ge at 3.00–3.09 Å, 4 In at 3.45 Å, 5 Yb at 3.58–4.34 Å, 2 Ca at 3.78 Å
In ×4 at 0.0000 0.7497 0.7503; neighbours 4 Ge at 2.85–2.91 Å, 6 Yb at 3.44 Å, 2 Ca at 3.44 Å
Ge ×2 at 0.0000 0.5000 0.8753; neighbours 1 Ge at 2.50 Å, 2 In at 2.86 Å, 6 Yb at 3.00–3.09 Å
Ge ×2 at 0.0000 0.5000 0.1190; neighbours 1 Ge at 2.50 Å, 2 In at 2.90 Å, 2 Ca at 3.03 Å, 4 Yb at 3.07 Å
Ge ×4 at 0.0000 0.1234 0.0033; neighbours 1 Ge at 2.53 Å, 2 In at 2.85–2.91 Å, 4 Yb at 3.00–3.06 Å, 2 Ca at 3.11 Å
Volume 228.2 Å³ per formula unit, formation energy −0.622 eV/atom

---

### CaIr2Ge2
Space group I4/mmm (No. 139), 10 atoms in the conventional cell
Cell: a = 4.144 Å, c = 10.277 Å
Ca ×2 at 0.5000 0.5000 0.5000; neighbours 8 Ge at 3.20 Å, 8 Ir at 3.30 Å, 4 Ca at 4.14 Å
Ge ×4 at 0.5000 0.5000 0.8759; neighbours 4 Ir at 2.44 Å, 1 Ge at 2.55 Å, 4 Ca at 3.20 Å
Ir ×4 at 0.0000 0.5000 0.7500; neighbours 4 Ge at 2.44 Å, 4 Ir at 2.93 Å, 4 Ca at 3.30 Å
Volume 88.2 Å³ per formula unit, formation energy −0.649 eV/atom
Same arrangement of atoms: SmAu2Si2, GdZn2Ga2, GdAu2Si2, UPd2Ge2

---

### Ca3Ir4Ge4
Space group I-43m (No. 217), 22 atoms in the conventional cell
Cell: a = 7.559 Å
Ca ×6 at 0.0000 0.5000 0.5000; neighbours 8 Ge at 3.10–3.63 Å, 4 Ir at 3.12 Å, 4 Ca at 3.78 Å
Ge ×8 at 0.1871 0.8129 0.8129; neighbours 4 Ir at 2.34–2.49 Å, 6 Ca at 3.10–3.63 Å
Ir ×8 at 0.8660 0.1340 0.1340; neighbours 4 Ge at 2.34–2.49 Å, 3 Ir at 2.87 Å, 3 Ca at 3.12 Å
Volume 216.0 Å³ per formula unit, formation energy −0.636 eV/atom
Same arrangement of atoms: Ca3Ni4Ga4, Eu3Ni4Ga4, Sr3Ir4Sn4

---

### LiCa2Ge3
Space group Pnnm (No. 58), 24 atoms in the conventional cell
Cell: a = 10.667 Å, b = 11.316 Å, c = 4.395 Å
Li ×4 at 0.1375 0.7173 0.0000; neighbours 5 Ge at 2.68–2.80 Å, 7 Ca at 3.32–3.78 Å
Ca ×4 at 0.0531 0.1474 0.5000; neighbours 7 Ge at 2.93–3.16 Å, 3 Li at 3.36–3.39 Å, 7 Ca at 3.52–4.39 Å
Ca ×4 at 0.1788 0.4268 0.0000; neighbours 9 Ge at 3.13–3.39 Å, 4 Li at 3.32–3.78 Å, 7 Ca at 3.80–4.39 Å
Ge ×4 at 0.2563 0.6420 0.5000; neighbours 2 Ge at 2.48–2.55 Å, 2 Li at 2.68 Å, 5 Ca at 2.99–3.38 Å
Ge ×4 at 0.4731 0.1051 0.0000; neighbours 2 Ge at 2.45–2.48 Å, 2 Li at 2.80 Å, 5 Ca at 2.93–3.39 Å
Ge ×4 at 0.1115 0.9540 0.0000; neighbours 2 Ge at 2.55–2.60 Å, 1 Li at 2.69 Å, 6 Ca at 3.04–3.16 Å
Volume 132.6 Å³ per formula unit, formation energy −0.577 eV/atom

---

### LiCa6Ge
Space group Cm (No. 8), 16 atoms in the conventional cell
Cell: a = 10.296 Å, b = 10.117 Å, c = 7.349 Å, β = 133.91 °
Li ×2 at 1.0000 0.5000 0.9939; neighbours 6 Ca at 3.14–3.73 Å
Ca ×4 at 0.7298 0.6836 0.4679; neighbours 1 Ge at 3.11 Å, 1 Li at 3.35 Å, 9 Ca at 3.55–3.98 Å
Ca ×4 at 0.2449 0.7913 0.0012; neighbours 1 Ge at 3.13 Å, 1 Li at 3.40 Å, 9 Ca at 3.55–4.22 Å
Ca ×2 at 0.6142 0.0000 0.5993; neighbours 1 Ge at 3.01 Å, 9 Ca at 3.70–3.88 Å, 1 Li at 3.73 Å
Ca ×2 at 0.9173 0.0000 0.4704; neighbours 1 Li at 3.14 Å, 1 Ge at 3.24 Å, 9 Ca at 3.58–3.90 Å
Ge ×2 at 0.5197 0.5000 0.9987; neighbours 6 Ca at 3.01–3.24 Å
Volume 275.7 Å³ per formula unit, formation energy −0.092 eV/atom

---

### Li2CaGe
Space group Fm-3m (No. 225), 16 atoms in the conventional cell
Cell: a = 6.586 Å
Li ×8 at 0.2500 0.7500 0.7500; neighbours 4 Ca at 2.85 Å, 4 Ge at 2.85 Å
Ca ×4 at 0.5000 0.0000 0.5000; neighbours 8 Li at 2.85 Å, 6 Ge at 3.29 Å
Ge ×4 at 0.5000 0.5000 0.5000; neighbours 8 Li at 2.85 Å, 6 Ca at 3.29 Å
Volume 71.4 Å³ per formula unit, formation energy −0.444 eV/atom
Same arrangement of atoms: MgBe2Os, YbPmHg2, ScZnHg2, AcEuZn2

---

### Li2CaGeO4
Space group I-42m (No. 121), 16 atoms in the conventional cell
Cell: a = 5.113 Å, c = 6.541 Å
Li ×4 at 0.0000 0.5000 0.2500; neighbours 4 O at 1.95 Å
Ca ×2 at 0.5000 0.5000 0.5000; neighbours 8 O at 2.37–2.71 Å
Ge ×2 at 0.5000 0.5000 0.0000; neighbours 4 O at 1.75 Å
O ×8 at 0.7012 0.2988 0.1499; neighbours 1 Ge at 1.75 Å, 2 Li at 1.95 Å, 2 Ca at 2.37–2.71 Å
Volume 85.5 Å³ per formula unit, formation energy −2.577 eV/atom
Same arrangement of atoms: KAg2PS4, KAg2SbS4

---

### Ca3Lu2Ge3O12
Space group Ia-3d (No. 230), 160 atoms in the conventional cell
Cell: a = 12.680 Å
Ca ×24 at 0.6250 0.5000 0.7500; neighbours 8 O at 2.45–2.55 Å
Lu ×16 at 0.0000 0.0000 0.0000; neighbours 6 O at 2.19 Å
Ge ×24 at 0.3750 0.0000 0.2500; neighbours 4 O at 1.76 Å
O ×96 at 0.0908 0.1945 0.2859; neighbours 1 Ge at 1.76 Å, 1 Lu at 2.19 Å, 2 Ca at 2.45–2.55 Å
Volume 254.9 Å³ per formula unit, formation energy −3.065 eV/atom
Same arrangement of atoms: Er3Al3Cr2O12, Li3Ho3Te2O12, Ag2Zn3Si3O12, Y3Al3Ga2O12